# Crystal structures (computed, ±0.05 eV per atom)

### CeCrSe3
Space group Pnma (No. 62), 20 atoms in the conventional cell
Cell: a = 8.063 Å, b = 3.937 Å, c = 13.643 Å
Ce ×4 at 0.0949 0.7500 0.1713; neighbours 9 Se at 3.06–3.24 Å
Cr ×4 at 0.3405 0.7500 0.9477; neighbours 6 Se at 2.49–2.57 Å
Se ×4 at 0.0164 0.2500 0.6097; neighbours 3 Cr at 2.49–2.55 Å, 2 Ce at 3.12–3.24 Å
Se ×4 at 0.3095 0.2500 0.2875; neighbours 1 Cr at 2.50 Å, 4 Ce at 3.06–3.08 Å
Se ×4 at 0.1579 0.2500 0.0036; neighbours 2 Cr at 2.57 Å, 3 Ce at 3.06–3.14 Å
Volume 108.3 Å³ per formula unit, formation energy -7.61 eV per formula unit

### Yb5Ni4Sn10
Space group P4/mbm (No. 127), 38 atoms in the conventional cell
Cell: a = 13.677 Å, c = 4.494 Å
Yb ×2 at 0.5000 0.5000 0.0000; neighbours 12 Sn at 3.19–3.41 Å, 4 Ni at 3.36 Å, 2 Yb at 4.49 Å
Yb ×4 at 0.6795 0.1795 0.5000; neighbours 8 Sn at 3.06–3.25 Å, 4 Ni at 3.20 Å, 5 Yb at 4.04–4.49 Å
Yb ×4 at 0.3930 0.1070 0.5000; neighbours 10 Sn at 3.36–3.53 Å, 4 Ni at 3.58 Å, 6 Yb at 4.04–4.49 Å
Ni ×8 at 0.7560 0.0318 0.0000; neighbours 5 Sn at 2.51–2.62 Å, 5 Yb at 3.20–3.58 Å
Sn ×8 at 0.8497 0.1990 0.0000; neighbours 2 Ni at 2.56–2.62 Å, 5 Sn at 2.91–3.45 Å, 5 Yb at 3.25–3.53 Å
Sn ×8 at 0.8351 0.0085 0.5000; neighbours 2 Ni at 2.51 Å, 6 Sn at 3.16–3.45 Å, 4 Yb at 3.16–3.50 Å
Sn ×4 at 0.5722 0.0722 0.0000; neighbours 2 Ni at 2.57 Å, 1 Sn at 2.79 Å, 6 Yb at 3.06–3.36 Å
Volume 420.3 Å³ per formula unit, formation energy -10.98 eV per formula unit

### Ti3Ga
Space group Pm (No. 6), 4 atoms in the conventional cell
Cell: a = 2.920 Å, b = 4.640 Å, c = 4.900 Å, β = 91.40 °
Ti ×1 at 0.7511 0.5000 0.4240; neighbours 10 Ti at 2.78–2.99 Å, 2 Ga at 2.89 Å
Ti ×1 at 0.2287 0.5000 0.9405; neighbours 10 Ti at 2.78–3.83 Å, 4 Ga at 2.79–2.84 Å
Ti ×1 at 0.2694 0.0000 0.5623; neighbours 4 Ga at 2.80–2.96 Å, 10 Ti at 2.80–3.83 Å
Ga ×1 at 0.7508 0.0000 0.0731; neighbours 10 Ti at 2.79–2.96 Å, 2 Ga at 2.92 Å
Volume 66.4 Å³ per formula unit, formation energy -0.93 eV per formula unit

### Nd6Fe13Zn
Space group I4/mcm (No. 140), 80 atoms in the conventional cell
Cell: a = 8.049 Å, c = 22.484 Å
Nd ×16 at 0.1631 0.6631 0.3099; neighbours 4 Fe at 2.91–3.27 Å, 2 Zn at 3.30 Å, 10 Nd at 3.34–4.26 Å
Nd ×8 at 0.0000 0.0000 0.1101; neighbours 12 Fe at 3.04–3.25 Å, 1 Zn at 3.15 Å, 5 Nd at 3.51–4.95 Å
Zn ×4 at 0.5000 0.5000 0.2500; neighbours 10 Nd at 3.15–3.30 Å
Fe ×16 at 0.1778 0.6778 0.4390; neighbours 9 Fe at 2.44–2.74 Å, 3 Nd at 2.91–3.16 Å
Fe ×16 at 0.7082 0.5668 0.5000; neighbours 11 Fe at 2.41–3.52 Å, 2 Nd at 3.04 Å
Fe ×16 at 0.3849 0.8849 0.4023; neighbours 7 Fe at 2.50–2.64 Å, 5 Nd at 3.08–3.27 Å
Fe ×4 at 0.5000 0.0000 0.0000; neighbours 12 Fe at 2.41–2.56 Å
Volume 364.2 Å³ per formula unit, formation energy -0.30 eV per formula unit
Same arrangement of atoms: Sm6Fe13Sn, Sm6Fe13Bi, Pr6Fe13Cd, Pr6Fe13Sb

### Li4CrTiO6
Space group P1 (No. 1), 12 atoms in the conventional cell
Cell: a = 4.954 Å, b = 4.970 Å, c = 5.019 Å, α = 70.70 °, β = 80.11 °, γ = 60.56 °
Li ×1 at 0.0051 0.0040 0.4982; neighbours 6 O at 1.98–2.22 Å
Li ×1 at 0.9905 0.5013 0.9989; neighbours 6 O at 2.04–2.11 Å
Li ×1 at 0.3095 0.3430 0.5010; neighbours 6 O at 2.05–2.20 Å
Li ×1 at 0.6720 0.6600 0.4970; neighbours 6 O at 2.05–2.18 Å
Ti ×1 at 0.6619 0.1701 0.0061; neighbours 6 O at 1.91–1.99 Å
Cr ×1 at 0.3267 0.8335 0.9952; neighbours 6 O at 1.85–1.97 Å
O ×1 at 0.0006 0.7818 0.2307; neighbours 1 Cr at 1.90 Å, 1 Ti at 1.96 Å, 4 Li at 2.01–2.12 Å
O ×1 at 0.9917 0.2286 0.7654; neighbours 1 Ti at 1.94 Å, 1 Cr at 1.97 Å, 4 Li at 1.98–2.10 Å
O ×1 at 0.3454 0.0695 0.2250; neighbours 1 Ti at 1.93 Å, 1 Cr at 1.94 Å, 4 Li at 2.07–2.17 Å
O ×1 at 0.3434 0.5899 0.7763; neighbours 1 Cr at 1.85 Å, 1 Ti at 1.99 Å, 4 Li at 2.05–2.20 Å
O ×1 at 0.6324 0.9329 0.7760; neighbours 1 Cr at 1.88 Å, 1 Ti at 1.97 Å, 4 Li at 2.08–2.22 Å
O ×1 at 0.6385 0.4266 0.2302; neighbours 1 Ti at 1.91 Å, 1 Cr at 1.96 Å, 4 Li at 2.04–2.18 Å
Volume 101.6 Å³ per formula unit, formation energy -30.66 eV per formula unit

### Pd3NdS4
Space group Pm-3n (No. 223), 16 atoms in the conventional cell
Cell: a = 6.656 Å
Nd ×2 at 0.0000 0.0000 0.0000; neighbours 8 S at 2.88 Å
Pd ×6 at 0.2500 0.5000 0.0000; neighbours 4 S at 2.35 Å
S ×8 at 0.2500 0.7500 0.7500; neighbours 3 Pd at 2.35 Å, 2 Nd at 2.88 Å
Volume 147.4 Å³ per formula unit, formation energy -8.52 eV per formula unit
Same arrangement of atoms: CaCu3O4, KPt3O4, LiPt3O4, Pd3PrS4

### LaRhIn2
Space group Cmcm (No. 63), 16 atoms in the conventional cell
Cell: a = 4.493 Å, b = 10.275 Å, c = 7.761 Å
La ×4 at 0.0000 0.4342 0.2500; neighbours 5 Rh at 2.82–4.15 Å, 10 In at 3.33–3.50 Å, 4 La at 4.11–4.49 Å
In ×8 at 0.5000 0.3528 0.5513; neighbours 3 Rh at 2.77–2.80 Å, 4 In at 3.08–3.18 Å, 5 La at 3.33–3.50 Å
Rh ×4 at 0.0000 0.2917 0.7500; neighbours 6 In at 2.77–2.80 Å, 5 La at 2.82–4.15 Å
Volume 89.6 Å³ per formula unit, formation energy -2.97 eV per formula unit

### Sr3NdAl3TaO12
Space group P1 (No. 1), 40 atoms in the conventional cell
Cell: a = 5.389 Å, b = 9.379 Å, c = 9.426 Å, α = 109.85 °, β = 90.02 °, γ = 90.01 °
Sr ×1 at 0.4993 0.3930 0.6185; neighbours 12 O at 2.57–3.25 Å
Sr ×1 at 0.0016 0.3766 0.1352; neighbours 12 O at 2.60–2.99 Å
Sr ×1 at 0.5032 0.8762 0.1102; neighbours 12 O at 2.60–3.15 Å
Sr ×1 at 0.4998 0.1179 0.8927; neighbours 12 O at 2.58–3.25 Å
Sr ×1 at 0.9999 0.6341 0.8712; neighbours 12 O at 2.61–2.97 Å
Sr ×1 at 0.5018 0.6117 0.3822; neighbours 12 O at 2.61–3.14 Å
Nd ×1 at 0.9993 0.8514 0.6401; neighbours 12 O at 2.41–3.25 Å
Nd ×1 at 0.0000 0.1412 0.3521; neighbours 12 O at 2.41–3.27 Å
Ta ×1 at 0.0018 0.2552 0.7553; neighbours 6 O at 1.91–2.02 Å
Ta ×1 at 0.4983 0.9941 0.4941; neighbours 6 O at 1.91–2.03 Å
Al ×1 at 0.4997 0.7466 0.7556; neighbours 6 O at 1.89–1.96 Å
Al ×1 at 0.5004 0.2549 0.2479; neighbours 6 O at 1.89–1.95 Å
Al ×1 at 0.9917 0.7526 0.2564; neighbours 6 O at 1.86–1.96 Å
Al ×1 at 0.0014 0.9956 0.9998; neighbours 6 O at 1.89–1.96 Å
Al ×1 at 0.4969 0.4998 0.9954; neighbours 6 O at 1.86–1.99 Å
Al ×1 at 0.0005 0.5012 0.4956; neighbours 6 O at 1.90–1.94 Å
O ×1 at 0.7132 0.3592 0.8583; neighbours 1 Al at 1.90 Å, 1 Ta at 1.92 Å, 4 Sr at 2.65–2.99 Å
O ×1 at 0.2417 0.8733 0.8673; neighbours 2 Al at 1.89 Å, 1 Nd at 2.46 Å, 3 Sr at 2.61–2.68 Å
O ×1 at 0.2418 0.3677 0.3725; neighbours 2 Al at 1.90 Å, 1 Nd at 2.44 Å, 3 Sr at 2.61–2.66 Å
O ×1 at 0.7073 0.8513 0.3510; neighbours 1 Al at 1.86 Å, 1 Ta at 1.91 Å, 2 Sr at 2.60 Å, 2 Nd at 3.14 Å
O ×1 at 0.8195 0.0918 0.5925; neighbours 2 Ta at 2.02 Å, 2 Nd at 2.63–2.65 Å, 2 Sr at 3.25 Å
O ×1 at 0.2478 0.6277 0.6239; neighbours 2 Al at 1.92 Å, 1 Nd at 2.45 Å, 3 Sr at 2.57–2.67 Å
O ×1 at 0.2495 0.1232 0.1280; neighbours 2 Al at 1.92 Å, 1 Nd at 2.46 Å, 3 Sr at 2.58–2.71 Å
O ×1 at 0.7678 0.6103 0.1134; neighbours 2 Al at 1.91–1.96 Å, 4 Sr at 2.60–2.91 Å
O ×1 at 0.9990 0.1174 0.8708; neighbours 1 Al at 1.93 Å, 1 Ta at 1.95 Å, 1 Nd at 2.70 Å, 3 Sr at 2.70–2.83 Å
O ×1 at 0.4998 0.6260 0.8802; neighbours 2 Al at 1.86–1.89 Å, 4 Sr at 2.60–2.70 Å
O ×1 at 0.5004 0.1279 0.3741; neighbours 1 Al at 1.95 Å, 1 Ta at 1.95 Å, 2 Nd at 2.71 Å, 2 Sr at 2.76–2.79 Å
O ×1 at 0.0022 0.6318 0.3777; neighbours 2 Al at 1.86–1.91 Å, 1 Nd at 2.63 Å, 3 Sr at 2.69 Å
O ×1 at 0.3137 0.1512 0.6519; neighbours 2 Ta at 1.97–2.02 Å, 2 Sr at 2.59 Å, 2 Nd at 3.25 Å
O ×1 at 0.7579 0.6309 0.6259; neighbours 2 Al at 1.92 Å, 1 Nd at 2.41 Å, 3 Sr at 2.61–2.65 Å
O ×1 at 0.7595 0.1251 0.1318; neighbours 2 Al at 1.92 Å, 1 Nd at 2.41 Å, 3 Sr at 2.63–2.69 Å
O ×1 at 0.2656 0.6416 0.1398; neighbours 2 Al at 1.92–1.99 Å, 4 Sr at 2.64–2.89 Å
O ×1 at 0.9991 0.3693 0.6157; neighbours 1 Al at 1.94 Å, 1 Ta at 1.96 Å, 1 Nd at 2.67 Å, 3 Sr at 2.70–2.81 Å
O ×1 at 0.5001 0.8729 0.6267; neighbours 1 Ta at 1.95 Å, 1 Al at 1.96 Å, 2 Nd at 2.70 Å, 2 Sr at 2.74–2.77 Å
O ×1 at 0.4998 0.3853 0.1267; neighbours 2 Al at 1.89–1.94 Å, 4 Sr at 2.61–2.72 Å
O ×1 at 0.0032 0.8703 0.1286; neighbours 2 Al at 1.89–1.96 Å, 3 Sr at 2.67–2.70 Å, 1 Nd at 2.69 Å
O ×1 at 0.2200 0.3951 0.8943; neighbours 1 Al at 1.86 Å, 1 Ta at 1.91 Å, 4 Sr at 2.61–3.00 Å
O ×1 at 0.7524 0.8760 0.8711; neighbours 2 Al at 1.90 Å, 1 Nd at 2.50 Å, 3 Sr at 2.59–2.63 Å
O ×1 at 0.7520 0.3714 0.3751; neighbours 2 Al at 1.89 Å, 1 Nd at 2.49 Å, 3 Sr at 2.61–2.65 Å
O ×1 at 0.1913 0.9009 0.4002; neighbours 1 Al at 1.91 Å, 1 Ta at 1.94 Å, 2 Nd at 2.65 Å, 2 Sr at 3.14 Å
Volume 224.1 Å³ per formula unit, formation energy -67.15 eV per formula unit


# Crystal structure (±3 kJ/mol per atom)

### K8Li3Fe4O16
Space group P1 (No. 1), 31 atoms in the conventional cell
Cell: a = 5.558 Å, b = 8.042 Å, c = 10.861 Å, α = 89.57 °, β = 86.08 °, γ = 89.49 °
K ×1 at 0.7411 0.9886 0.8228; neighbours 9 O at 2.73–3.22 Å
K ×1 at 0.7583 0.2291 0.3437; neighbours 8 O at 2.65–3.40 Å
K ×1 at 0.7632 0.4483 0.6616; neighbours 7 O at 2.54–3.27 Å
K ×1 at 0.7305 0.7513 0.1593; neighbours 8 O at 2.71–3.01 Å
K ×1 at 0.2643 0.3237 0.8852; neighbours 8 O at 2.71–3.52 Å
K ×1 at 0.2512 0.5015 0.2872; neighbours 7 O at 2.67–3.17 Å
K ×1 at 0.2392 0.7212 0.6471; neighbours 8 O at 2.64–3.53 Å
K ×1 at 0.2342 0.0467 0.1756; neighbours 8 O at 2.54–3.46 Å
Li ×1 at 0.8198 1.0000 0.5561; neighbours 4 O at 1.86–1.98 Å
Li ×1 at 0.6898 0.5428 0.9383; neighbours 4 O at 1.91–1.96 Å
Li ×1 at 0.2051 0.9510 0.4352; neighbours 4 O at 1.90–2.01 Å
Fe ×1 at 0.7658 0.2780 0.0530; neighbours 4 O at 1.69–1.76 Å
Fe ×1 at 0.7057 0.7451 0.4421; neighbours 4 O at 1.69–1.74 Å
Fe ×1 at 0.3071 0.2049 0.5632; neighbours 4 O at 1.71–1.74 Å
Fe ×1 at 0.2157 0.7659 0.9487; neighbours 4 O at 1.65–1.67 Å
O ×1 at 0.7756 0.3174 0.8936; neighbours 1 Fe at 1.76 Å, 1 Li at 1.93 Å, 4 K at 2.71–2.85 Å
O ×1 at 0.9463 0.7042 0.9075; neighbours 1 Fe at 1.67 Å, 1 Li at 1.95 Å, 4 K at 2.73–3.52 Å
O ×1 at 0.8859 0.9091 0.3885; neighbours 1 Fe at 1.74 Å, 2 Li at 1.91–1.98 Å, 3 K at 2.71–3.12 Å
O ×1 at 0.7701 0.5542 0.3832; neighbours 1 Fe at 1.69 Å, 5 K at 2.65–3.17 Å
O ×1 at 0.6021 0.1719 0.5940; neighbours 1 Fe at 1.71 Å, 1 Li at 1.86 Å, 3 K at 2.54–3.02 Å
O ×1 at 0.7335 0.7739 0.5976; neighbours 1 Fe at 1.72 Å, 1 Li at 1.93 Å, 4 K at 2.71–3.01 Å
O ×1 at 0.7050 0.0825 0.1111; neighbours 1 Fe at 1.72 Å, 5 K at 2.68–3.22 Å
O ×1 at 0.5719 0.4361 0.0929; neighbours 1 Fe at 1.70 Å, 1 Li at 1.96 Å, 4 K at 2.72–3.40 Å
O ×1 at 0.4298 0.6581 0.8676; neighbours 1 Fe at 1.67 Å, 1 Li at 1.91 Å, 4 K at 2.73–3.27 Å
O ×1 at 0.2459 0.9654 0.9155; neighbours 1 Fe at 1.65 Å, 5 K at 2.87–3.53 Å
O ×1 at 0.2711 0.1888 0.4062; neighbours 1 Fe at 1.74 Å, 1 Li at 1.97 Å, 4 K at 2.77–2.99 Å
O ×1 at 0.4169 0.7694 0.3966; neighbours 1 Fe at 1.72 Å, 1 Li at 1.90 Å, 4 K at 2.67–3.46 Å
O ×1 at 0.2575 0.3905 0.6361; neighbours 1 Fe at 1.71 Å, 4 K at 2.66–2.89 Å
O ×1 at 0.1324 0.0361 0.6072; neighbours 1 Fe at 1.72 Å, 2 Li at 1.89–2.01 Å, 2 K at 2.64–3.11 Å
O ×1 at 0.0311 0.3156 0.1140; neighbours 1 Fe at 1.69 Å, 4 K at 2.54–2.91 Å
O ×1 at 0.2331 0.7379 0.0983; neighbours 1 Fe at 1.65 Å, 4 K at 2.63–2.89 Å
Volume 484.3 Å³ per formula unit, formation energy −4688 kJ/mol